Crystal structures of Zn2HSiO5 (computed, ±1.4 kcal/mol)

a) P1, 112.7 Å³ per formula unit, relative energy 0.0 kcal/mol
   Zn: 4 O at 1.92–1.98 Å
   Si: 4 O at 1.62 Å
   H: 1 O at 0.97 Å
   O: 0 to 2 Si at 1.62 Å, 0 to 2 Zn at 1.92–1.98 Å, 0 to 1 H at 0.97 Å
b) Pc, 112.7 Å³ per formula unit, relative energy 0.0 kcal/mol
   Zn: 4 O at 1.93–1.98 Å
   Si: 4 O at 1.62 Å
   H: 1 O at 0.97 Å
   O: 0 to 2 Si at 1.62 Å, 0 to 2 Zn at 1.93–1.98 Å, 0 to 1 H at 0.97 Å

Crystal structures of Zn2In2S5 (±6 kJ/mol)

a) R3m, 195.0 Å³ per formula unit, energy above the lowest 0.4 kJ/mol
   Zn: 4 S at 2.24–2.48 Å
   In: 4 to 6 S at 2.44–2.67 Å
   S: 0 to 3 Zn at 2.24–2.48 Å, 0 to 3 In at 2.44–2.67 Å

b) P6_3mc, 194.8 Å³ per formula unit, energy above the lowest 0.0 kJ/mol
   Zn: 4 S at 2.24–2.47 Å
   In: 4 to 6 S at 2.44–2.67 Å
   S: 0 to 3 Zn at 2.24–2.47 Å, 0 to 3 In at 2.44–2.67 Å

Crystal structures of Zn2MnH2SiO6 (±1.9 kcal/mol)

a) P2_1/c, 125.3 Å³ per formula unit, energy above the lowest 0.0 kcal/mol
   Mn: 6 O at 2.16–2.26 Å
   Zn: 4 O at 1.93–2.01 Å
   Si: 4 O at 1.63 Å
   H: 1 O at 0.97 Å
   O: 0 to 1 Si at 1.63 Å, 0 to 2 Zn at 1.93–2.01 Å, 0 to 3 Mn at 2.16–2.26 Å, 0 to 1 H at 0.97 Å
b) P2_1/c, 129.6 Å³ per formula unit, energy above the lowest 41.2 kcal/mol
   Mn: 4 O at 2.01–2.20 Å
   Zn: 4 to 5 O at 1.86–2.24 Å
   Si: 4 O at 1.61–1.67 Å
   H: 1 O at 0.99 Å
   O: 0 to 1 Si at 1.61–1.67 Å, 1 to 2 Zn at 1.86–2.24 Å, 0 to 2 Mn at 2.01–2.20 Å, 0 to 1 H at 0.99 Å

Crystal structures of Zn2MnWO6 (±1.5 kcal/mol)

1) R3, 109.9 Å³ per formula unit, relative energy 0.0 kcal/mol
   Mn: 6 O at 2.08–2.27 Å
   Zn: 6 O at 2.06–2.17 Å
   Zn: 3 O at 1.92 Å
   W: 6 O at 1.84–2.03 Å
   O: 2 Zn at 1.92–2.17 Å, 1 W at 2.03 Å, 1 Mn at 2.08 Å
   O: 1 W at 1.84 Å, 1 Zn at 2.06 Å, 1 Mn at 2.27 Å
2) P2_1/c, 106.5 Å³ per formula unit, relative energy 7.3 kcal/mol
   Mn: 6 O at 2.07–2.24 Å
   Zn: 4 O at 1.98–2.04 Å
   W: 6 O at 1.89–1.98 Å
   O: 1 W at 1.89 Å, 1 Zn at 1.98 Å, 1 Mn at 2.24 Å
   O: 1 W at 1.90 Å, 1 Zn at 2.02 Å, 1 Mn at 2.07 Å
   O: 1 W at 1.98 Å, 2 Zn at 2.03 Å, 1 Mn at 2.23 Å

Crystal structures of Zn2Ni3O8 (±8 kJ/mol)

A) C2/m, 126.3 Å³ per formula unit, energy above the lowest 0.0 kJ/mol
   Zn: 5 O at 1.95–2.13 Å
   Ni: 6 O at 1.86 Å
   Ni: 6 O at 1.84–1.89 Å
   O: 2 Ni at 1.84 Å, 1 Zn at 1.95 Å
   O: 3 Ni at 1.86–1.89 Å
   O: 2 Ni at 1.86 Å, 2 Zn at 2.02–2.13 Å

B) P6_3mc, 126.4 Å³ per formula unit, energy above the lowest 29.8 kJ/mol
   Zn: 6 O at 2.01–2.12 Å
   Zn: 4 O at 1.89–2.02 Å
   Ni: 6 O at 1.84–1.91 Å
   O: 2 Ni at 1.84 Å, 1 Zn at 2.01 Å
   O: 2 Ni at 1.89 Å, 2 Zn at 1.89–2.12 Å
   O: 3 Ni at 1.87 Å
   O: 3 Ni at 1.91 Å, 1 Zn at 2.02 Å

Crystal structures of Zn2NiWO6 (±1.5 kcal/mol)

1) R3, 106.1 Å³ per formula unit, relative energy 0.0 kcal/mol; a = 5.155 Å, c = 13.832 Å
   Zn (0.000, 0.000, 0.423): 6 O at 1.98–2.31 Å
   Zn (0.333, 0.667, 0.335): 3 O at 1.93 Å
   Ni (0.667, 0.333, 0.467): 6 O at 2.05–2.07 Å
   W (0.333, 0.667, 0.596): 6 O at 1.82–2.06 Å
   O (0.950, 0.626, 0.365): 2 Zn at 1.93–1.98 Å, 1 Ni at 2.05 Å, 1 W at 2.06 Å
   O (0.028, 0.344, 0.536): 1 W at 1.82 Å, 1 Ni at 2.07 Å, 1 Zn at 2.31 Å

2) P2_1/c, 101.0 Å³ per formula unit, relative energy 8.6 kcal/mol; a = 5.143 Å, b = 5.187 Å, c = 9.090 Å, β = 123.6 °
   Zn (0.766, 0.536, 0.256): 4 O at 2.00–2.07 Å
   Ni (0.000, 0.000, 0.500): 6 O at 2.00–2.10 Å
   W (0.500, 0.500, 0.500): 6 O at 1.90–1.97 Å
   O (0.582, 0.813, 0.425): 1 W at 1.90 Å, 1 Zn at 2.00 Å, 1 Ni at 2.10 Å
   O (0.237, 0.670, 0.555): 1 W at 1.90 Å, 1 Ni at 2.00 Å, 1 Zn at 2.03 Å
   O (0.856, 0.919, 0.240): 1 W at 1.97 Å, 2 Zn at 2.02–2.07 Å, 1 Ni at 2.09 Å